Polymorphs of CdCl2 (calculated, machine-learned potential, ±7 meV/atom)

a) R-3m, 73.0 Å³ per formula unit, energy above the lowest 0 meV/atom
   Cd: 6 Cl at 2.62 Å
   Cl: 3 Cd at 2.62 Å

b) P-4m2, 82.6 Å³ per formula unit, energy above the lowest 87 meV/atom
   Cd: 4 Cl at 2.47 Å
   Cl: 2 Cd at 2.47 Å

c) P-3m1, 72.9 Å³ per formula unit, energy above the lowest 0 meV/atom
   Cd: 6 Cl at 2.62 Å
   Cl: 3 Cd at 2.62 Å

d) P-4m2, 82.8 Å³ per formula unit, energy above the lowest 87 meV/atom
   Cd: 4 Cl at 2.47 Å
   Cl: 2 Cd at 2.47 Å

---

Polymorphs of CdCo2N2 (±0.8 kcal/mol)

1) C2/m, 63.6 Å³ per formula unit, energy above the lowest 0.0 kcal/mol; a = 5.416 Å, b = 3.126 Å, c = 7.771 Å, β = 104.7 °
   Cd (0.000, 0.500, 0.000): 6 Cd at 3.13 Å
   Co (0.873, 0.500, 0.610): 4 N at 1.84–2.02 Å, 3 Co at 2.45 Å
   N (0.276, 0.000, 0.341): 4 Co at 1.84–2.02 Å
2) Pna2_1, 54.4 Å³ per formula unit, energy above the lowest 1.6 kcal/mol; a = 14.232 Å, b = 5.357 Å, c = 2.856 Å
   Cd (0.259, 0.625, 0.234): 1 N at 2.46 Å, 2 Cd at 2.86 Å
   Co (0.927, 0.130, 0.730): 5 N at 1.85–2.08 Å
   Co (0.074, 0.380, 0.232): 5 N at 1.86–2.08 Å
   N (0.436, 0.125, 0.274): 5 Co at 1.85–2.04 Å
   N (0.568, 0.375, 0.780): 5 Co at 1.88–2.08 Å, 1 Cd at 2.46 Å